Lowest-energy products of mixtures of solids, 0 K (calculated, machine-learned potential)

OsTe2 + 4 Tl = Os + 2 Tl2Te   -97 ± 30 kJ/mol
6 Ce2Te3 + 9 Zr = 12 CeTe + 2 Zr2Te + Zr5Te4   -177 ± 140 kJ/mol
2 KF + Eu = 2 K + EuF2   -69 ± 10 kJ/mol
2 SmI3 + Mn = MnI2 + 2 SmI2   -155 ± 17 kJ/mol


7 B2S3 + 5 Li2S → 2 Li5B7S13   −1.55 ± 0.9 eV
Bi2O3 + MgO: no products of lower energy found
CoI2 + SnI2: no products of lower energy found


RuF4 + WF6: no products of lower energy found

AcN + Ge3N4: no products of lower energy found

CaS + HfS2: no products of lower energy found


GdN + AcN: no products of lower energy found
LiI + SnI4: no products of lower energy found
Rb2S + Tc: no products of lower energy found
HfBr4 + Co: no products of lower energy found


LiBr + AcBr3: no products of lower energy found
PbCl4 + 4 Li -> Pb + 4 LiCl   -309 ± 4 kcal/mol
2 PuF4 + Sn -> 2 PuF3 + SnF2   -45 ± 5 kcal/mol
MoO3 + CdO -> CdMoO4   -16 ± 2 kcal/mol
CeI3 + PI3: no products of lower energy found
Er2O3 + Dy2O3: no products of lower energy found


Cr2Se3 + Re: no products of lower energy found

AlI3 + SrI2: no products of lower energy found

RhI3 + HoI3: no products of lower energy found